# Relaxed crystal structures (computed, ±6 kJ/mol per atom)

### KMg7
Space group P-6m2 (No. 187), 8 atoms in the conventional cell
Cell: a = 6.782 Å, c = 5.295 Å
K ×1; neighbours 12 Mg at 3.38 Å
Mg ×3; neighbours 10 Mg at 3.24–3.46 Å, 2 K at 3.39 Å
Mg ×3; neighbours 8 Mg at 3.15–3.39 Å, 2 K at 3.38 Å
Mg ×1; neighbours 12 Mg at 3.32–3.39 Å
Volume 210.9 Å³ per formula unit, formation energy 134 kJ/mol

---

### ZrPdSn
Space group F-43m (No. 216), 12 atoms in the conventional cell
Cell: a = 6.404 Å
Zr ×4; neighbours 4 Sn at 2.77 Å, 6 Pd at 3.20 Å
Sn ×4; neighbours 4 Zr at 2.77 Å, 4 Pd at 2.77 Å
Pd ×4; neighbours 4 Sn at 2.77 Å, 6 Zr at 3.20 Å
Volume 65.6 Å³ per formula unit, formation energy −85 kJ/mol
Same arrangement of atoms: MnRhSb, WTcNi, TaFeSb, NbOsPb

---

### K2FeOF5
Space group Cmcm (No. 63), 36 atoms in the conventional cell
Cell: a = 8.181 Å, b = 7.969 Å, c = 8.030 Å
K ×8; neighbours 10 F at 2.74–2.93 Å, 2 O at 3.02 Å
Fe ×4; neighbours 1 O at 1.65 Å, 5 F at 1.80–1.89 Å
O ×4; neighbours 1 Fe at 1.65 Å, 4 K at 3.02 Å
F ×8; neighbours 1 Fe at 1.80 Å, 4 K at 2.81–2.93 Å
F ×8; neighbours 1 Fe at 1.80 Å, 4 K at 2.79–2.90 Å
F ×4; neighbours 1 Fe at 1.89 Å, 4 K at 2.74 Å
Volume 130.9 Å³ per formula unit, formation energy −2002 kJ/mol

---

### Rb2U3O10F8
Space group Ama2 (No. 40), 92 atoms in the conventional cell
Cell: a = 13.191 Å, b = 14.203 Å, c = 8.442 Å
Rb ×4; neighbours 4 F at 2.80–3.01 Å, 7 O at 3.05–3.27 Å
Rb ×4; neighbours 6 F at 2.71–3.65 Å, 7 O at 2.99–3.70 Å
U ×8; neighbours 2 O at 1.77–1.79 Å, 5 F at 2.20–2.41 Å
U ×4; neighbours 3 O at 1.78–2.70 Å, 4 F at 2.26–2.28 Å
O ×8; neighbours 1 U at 1.79 Å, 1 Rb at 3.10 Å
O ×8; neighbours 1 U at 1.77 Å
O ×8; neighbours 1 U at 1.78 Å, 2 Rb at 3.22–3.27 Å
O ×4; neighbours 1 U at 2.70 Å, 2 Rb at 3.70 Å
O ×4; neighbours 2 Rb at 3.23–3.28 Å
O ×4; neighbours 2 Rb at 3.05 Å
O ×4; neighbours 2 Rb at 2.99–3.05 Å
F ×8; neighbours 2 U at 2.28–2.41 Å, 1 Rb at 2.90 Å
F ×8; neighbours 2 U at 2.31–2.34 Å, 1 Rb at 3.65 Å
F ×8; neighbours 1 U at 2.20 Å, 2 Rb at 2.71–2.80 Å
F ×8; neighbours 2 U at 2.26–2.34 Å, 1 Rb at 3.01 Å
Volume 395.4 Å³ per formula unit, formation energy −5213 kJ/mol

---

### Th3Ti
Space group P6_3/mmc (No. 194), 8 atoms in the conventional cell
Cell: a = 6.863 Å, c = 5.661 Å
Th ×6; neighbours 14 Th at 3.28–5.02 Å, 4 Ti at 3.40–3.43 Å
Ti ×2; neighbours 12 Th at 3.40–3.43 Å
Volume 115.5 Å³ per formula unit, formation energy 71 kJ/mol
Same arrangement of atoms: Th3V, Hf3Si

---

### MgNi2Fe4O8
Space group C2/m (No. 12), 30 atoms in the conventional cell
Cell: a = 10.049 Å, b = 5.844 Å, c = 6.260 Å, β = 123.67 °
Mg ×2; neighbours 6 O at 2.13 Å
Fe ×4; neighbours 4 O at 1.83–2.13 Å
Fe ×2; neighbours 6 O at 2.06–2.15 Å
Fe ×2; neighbours 6 O at 1.92–2.08 Å
Ni ×4; neighbours 6 O at 1.92–2.13 Å
O ×4; neighbours 2 Fe at 1.97–2.06 Å, 2 Ni at 2.11 Å, 1 Mg at 2.14 Å
O ×8; neighbours 3 Fe at 2.08–2.15 Å, 1 Mg at 2.13 Å, 1 Ni at 2.13 Å
O ×4; neighbours 2 Fe at 1.83–1.92 Å, 2 Ni at 1.92 Å
Volume 153.0 Å³ per formula unit, formation energy −2245 kJ/mol